SrLa3 polymorphs (computed, from a machine-learned potential, ±0.6 kcal/mol)

a) I4/mmm, 161.3 Å³ per formula unit, relative energy 0.1 kcal/mol
   Sr: 12 La at 3.85 Å
   La: 8 La at 3.85 Å, 4 Sr at 3.85 Å
   La: 8 La at 3.85 Å, 4 Sr at 3.85 Å
b) P6_3/mmc, 163.5 Å³ per formula unit, relative energy 0.0 kcal/mol
   Sr: 12 La at 3.86–3.91 Å
   La: 8 La at 3.78–4.04 Å, 4 Sr at 3.86–3.91 Å

* * *

SrLa4Al4TiO15 polymorphs (±4 kcal/mol)

a) Pmma, 273.0 Å³ per formula unit, relative energy 0.0 kcal/mol; a = 5.355 Å, b = 3.801 Å, c = 26.830 Å
   Sr: 12 O at 2.68–2.86 Å
   La: 12 O at 2.61–2.70 Å
   Ti: 6 O at 1.90–1.93 Å
   Al: 6 O at 1.88–1.90 Å
   O: 0 to 2 Ti at 1.90–1.93 Å, 0 to 4 Sr at 2.68–2.86 Å, 0 to 4 La at 2.61–2.70 Å, 0 to 2 Al at 1.88–1.90 Å

b) Cmmm, 273.1 Å³ per formula unit, relative energy 1.2 kcal/mol; a = 5.353 Å, b = 26.824 Å, c = 3.804 Å
   Sr: 12 O at 2.68–2.76 Å
   La: 12 O at 2.61–2.75 Å
   Ti: 6 O at 1.90–1.93 Å
   Al: 6 O at 1.88–1.90 Å
   O: 0 to 2 Al at 1.88–1.90 Å, 2 to 4 La at 2.61–2.75 Å, 0 to 2 Ti at 1.90–1.93 Å, 0 to 2 Sr at 2.68–2.76 Å

* * *

SrLaBr5 polymorphs (±5 kJ/mol)

a) P2_1/m, 234.3 Å³ per formula unit, energy above the lowest 9.4 kJ/mol; a = 7.855 Å, b = 4.429 Å, c = 13.472 Å, β = 91.6 °
   Sr (0.060, 0.250, 0.852): 8 Br at 3.01–3.62 Å
   La (0.429, 0.750, 0.655): 7 Br at 2.92–3.13 Å
   Br (0.056, 0.750, 0.673): 1 La at 2.94 Å, 2 Sr at 3.27 Å
   Br (0.162, 0.250, 0.073): 3 Sr at 3.01–3.05 Å
   Br (0.309, 0.250, 0.516): 3 La at 3.04–3.13 Å
   Br (0.359, 0.750, 0.867): 1 La at 2.92 Å, 2 Sr at 3.23 Å
   Br (0.342, 0.750, 0.286): 2 La at 2.95 Å, 1 Sr at 3.62 Å

b) P2_1/m, 227.8 Å³ per formula unit, energy above the lowest 0.0 kJ/mol; a = 7.614 Å, b = 4.358 Å, c = 13.741 Å, β = 92.5 °
   Sr (0.953, 0.250, 0.146): 7 Br at 2.99–3.32 Å
   La (0.545, 0.750, 0.341): 8 Br at 3.04–3.11 Å
   Br (0.535, 0.250, 0.185): 2 La at 3.05 Å, 1 Sr at 3.25 Å
   Br (0.661, 0.750, 0.560): 3 La at 3.04–3.11 Å
   Br (0.795, 0.750, 0.022): 3 Sr at 2.99–3.07 Å
   Br (0.830, 0.250, 0.375): 2 La at 3.10 Å, 1 Sr at 3.32 Å
   Br (0.830, 0.250, 0.754): 2 Sr at 3.02 Å, 1 La at 3.08 Å